# Crystal structures (computed, from a machine-learned potential, ±0.05 eV per atom)

K3Cr11S18
Space group C2/m (No. 12), 64 atoms in the conventional cell
Cell: a = 21.168 Å, b = 3.469 Å, c = 16.294 Å, β = 100.09 °
K ×4 at 0.8036 0.0000 0.9078
K ×2 at 0.0000 0.5000 0.5000
Cr ×4 at 0.8474 0.0000 0.2775
Cr ×4 at 0.7934 0.5000 0.4286
Cr ×4 at 0.5908 0.0000 0.8689
Cr ×4 at 0.9692 0.5000 0.7454
Cr ×4 at 0.8343 0.0000 0.6795
Cr ×2 at 0.5000 0.5000 0.0000
S ×4 at 0.6346 0.0000 0.2246
S ×4 at 0.9206 0.5000 0.9895
S ×4 at 0.8313 0.0000 0.1239
S ×4 at 0.7288 0.0000 0.7190
S ×4 at 0.7930 0.5000 0.5756
S ×4 at 0.5769 0.0000 0.7196
S ×4 at 0.9386 0.0000 0.6474
S ×4 at 0.6320 0.5000 0.5723
S ×4 at 0.9953 0.0000 0.1473
Volume 589.1 Å³ per formula unit, formation energy -33.80 eV per formula unit

---

NdTm3
Space group Pm-3m (No. 221), 4 atoms in the conventional cell
Cell: a = 4.961 Å
Nd ×1 at 0.0000 0.0000 0.0000
Tm ×3 at 0.0000 0.5000 0.5000
Volume 122.1 Å³ per formula unit, formation energy 0.14 eV per formula unit
Same arrangement of atoms: DyIr3, HoPb3, HfIr3, YAl3

---

PtCu2Au
Space group I4/mmm (No. 139), 8 atoms in the conventional cell
Cell: a = 3.945 Å, c = 7.029 Å
Cu ×4 at 0.0000 0.5000 0.7500
Pt ×2 at 0.5000 0.5000 0.5000
Au ×2 at 0.0000 0.0000 0.5000
Volume 54.7 Å³ per formula unit, formation energy -0.53 eV per formula unit
Same arrangement of atoms: IrAuZn2, TlIn2Bi, CoRh2Sb

---

Ba2MgCo2CuF14
Space group C2/c (No. 15), 80 atoms in the conventional cell
Cell: a = 13.643 Å, b = 5.210 Å, c = 14.388 Å, β = 91.97 °
Ba ×8 at 0.1873 0.9267 0.1227
Mg ×4 at 0.5000 0.9480 0.2500
Co ×8 at 0.1176 0.9832 0.3741
Cu ×4 at 0.0000 0.5000 0.5000
F ×8 at 0.4963 0.3914 0.8371
F ×8 at 0.1371 0.7151 0.9558
F ×8 at 0.2543 0.4036 0.0921
F ×8 at 0.0500 0.5590 0.1231
F ×8 at 0.1680 0.1977 0.2743
F ×8 at 0.1098 0.6919 0.2898
F ×8 at 0.4240 0.6922 0.5145
Volume 255.5 Å³ per formula unit, formation energy -59.18 eV per formula unit